# Mixtures of solids and their lowest-energy products at 0 K (computed)

BF3 + Hg: no products of lower energy found
FeI2 + ScI3: no products of lower energy found
TaI5 + Tc: no products of lower energy found


ThCl4 + Tc: no products of lower energy found

3 NiS + PtS2 = Ni3S4 + PtS
Formation energies (kJ/mol): NiS -92; PtS2 -107; Ni3S4 -322; PtS -79.
ΔE = 1×(-322) + 1×(-79) − 3×(-92) − 1×(-107) = -18 ± 20 kJ/mol

Bi2S3 + 3 Mn = 2 Bi + 3 MnS
Formation energies (kJ/mol): Bi2S3 -143.8; Mn 0.0; Bi 0.0; MnS -218.6.
ΔE = 2×(0.0) + 3×(-218.6) − 1×(-143.8) − 3×(0.0) ≈ -512 ± 30 kJ/mol

7 Si3N4 + 28 Pr = PrN + 12 PrSi + 3 Pr5Si3N9
Formation energies (kJ/mol): Si3N4 -844.42; Pr 0.00; PrN -296.66; PrSi -161.10; Pr5Si3N9 -2448.76.
ΔE = 1×(-296.66) + 12×(-161.10) + 3×(-2448.76) − 7×(-844.42) − 28×(0.00) ≈ -3665 ± 300 kJ/mol

WS2 + Np2S5: no products of lower energy found

4 PuF4 + Zr = 4 PuF3 + ZrF4
Formation energies (kJ/mol): PuF4 -1833; Zr 0; PuF3 -1587; ZrF4 -1919.
ΔE = 4×(-1587) + 1×(-1919) − 4×(-1833) − 1×(0) = -935 ± 40 kJ/mol

PmCl3 + 3 K = Pm + 3 KCl
Formation energies (kJ/mol): PmCl3 -970; K 0; Pm 0; KCl -437.
ΔE = 1×(0) + 3×(-437) − 1×(-970) − 3×(0) = -341 ± 13 kJ/mol

2 IrF3 + 3 Co = 2 Ir + 3 CoF2
Formation energies (kJ/mol): IrF3 -543.86; Co 0.00; Ir 0.00; CoF2 -673.11.
ΔE = 2×(0.00) + 3×(-673.11) − 2×(-543.86) − 3×(0.00) ≈ -932 ± 20 kJ/mol


3 ZrSe2 + 4 Y ⟶ 4 YSe + Zr2Se + ZrSe
Formation energies (kcal/mol): ZrSe2 -105.2; Y 0.0; YSe -93.9; Zr2Se -76.1; ZrSe -73.7.
ΔE = 4×(-93.9) + 1×(-76.1) + 1×(-73.7) − 3×(-105.2) − 4×(0.0) ≈ -210 ± 11 kcal/mol

2 RuCl3 + 3 Cd ⟶ 2 Ru + 3 CdCl2
Formation energies (kcal/mol): RuCl3 -61; Cd 0; Ru 0; CdCl2 -94.
ΔE = 2×(0) + 3×(-94) − 2×(-61) − 3×(0) = -160 ± 5 kcal/mol

BeI2 + EuI2: no products of lower energy found

WTe2 + 2 Sm2Te3 ⟶ W + 4 SmTe2
Formation energies (kcal/mol): WTe2 -10.8; Sm2Te3 -193.9; W 0.0; SmTe2 -100.6.
ΔE = 1×(0.0) + 4×(-100.6) − 1×(-10.8) − 2×(-193.9) ≈ -4 ± 11 kcal/mol

CdO + Mg ⟶ Cd + MgO
Formation energies (kcal/mol): CdO -61; Mg 0; Cd 0; MgO -144.
ΔE = 1×(0) + 1×(-144) − 1×(-61) − 1×(0) = -83 ± 1.4 kcal/mol

Ag2O + Er2O3: no products of lower energy found

SbBr3 + PbBr2: no products of lower energy found

Tm2Te3 + Gd2Te3: no products of lower energy found

TcCl4 + SbCl5: no products of lower energy found

ReS2 + 2 Cd ⟶ Re + 2 CdS
Formation energies (kcal/mol): ReS2 -42.4; Cd 0.0; Re 0.0; CdS -36.9.
ΔE = 1×(0.0) + 2×(-36.9) − 1×(-42.4) − 2×(0.0) ≈ -31 ± 4 kcal/mol


ZrCl4 + SbCl3: no products of lower energy found
HoN + Sm: no products of lower energy found


3 PtS + 2 Sm → 3 Pt + Sm2S3   -219 ± 6 kcal/mol
HfCl4 + AlCl3: no products of lower energy found


CO2 + 2 Ca = C + 2 CaO   -8.74 ± 0.1 eV
AsF3 + GaF3: no products of lower energy found
CsF + Zn: no products of lower energy found
HgTe + Sn = Hg + SnTe   -0.18 ± 0.12 eV